# Crystal structures (computed, ±1.2 kcal/mol per atom)

Ba10Pr5Sn2Sb3O30
Space group P-1 (No. 2), 50 atoms in the conventional cell
Cell: a = 8.513 Å, b = 10.395 Å, c = 10.443 Å, α = 80.71 °, β = 66.04 °, γ = 66.23 °
Ba ×2 at 0.4505 0.1990 0.9012; neighbours 12 O at 2.77–3.27 Å
Ba ×2 at 0.0494 0.8024 0.0999; neighbours 12 O at 2.79–3.28 Å
Ba ×2 at 0.6545 0.3989 0.3001; neighbours 12 O at 2.76–3.30 Å
Ba ×2 at 0.2444 0.0007 0.5000; neighbours 12 O at 2.79–3.25 Å
Ba ×2 at 0.1491 0.3969 0.2986; neighbours 12 O at 2.79–3.29 Å
Pr ×2 at 0.3999 0.9000 0.7995; neighbours 6 O at 2.18–2.27 Å
Pr ×1 at 0.0000 0.5000 0.0000; neighbours 6 O at 2.26–2.33 Å
Pr ×2 at 0.2008 0.6988 0.3993; neighbours 6 O at 2.27–2.32 Å
Sn ×2 at 0.8993 0.9003 0.8015; neighbours 6 O at 2.02–2.10 Å
Sb ×1 at 0.5000 0.5000 0.0000; neighbours 6 O at 1.97–2.02 Å
Sb ×2 at 0.6981 0.7022 0.4016; neighbours 6 O at 1.97–2.01 Å
O ×2 at 0.6624 0.3930 0.8246; neighbours 1 Sb at 1.97 Å, 1 Pr at 2.31 Å, 4 Ba at 2.79–3.30 Å
O ×2 at 0.2663 0.9882 0.0106; neighbours 1 Sn at 2.09 Å, 1 Pr at 2.18 Å, 4 Ba at 2.81–3.21 Å
O ×2 at 0.4823 0.6813 0.8910; neighbours 1 Sb at 2.02 Å, 1 Pr at 2.27 Å, 4 Ba at 2.80–3.25 Å
O ×2 at 0.1376 0.8932 0.8226; neighbours 1 Sn at 2.10 Å, 1 Pr at 2.18 Å, 4 Ba at 2.79–3.25 Å
O ×2 at 0.2806 0.5042 0.9752; neighbours 1 Sb at 1.97 Å, 1 Pr at 2.31 Å, 4 Ba at 2.79–3.26 Å
O ×2 at 0.9144 0.7199 0.9122; neighbours 1 Sn at 2.02 Å, 1 Pr at 2.26 Å, 4 Ba at 2.77–3.25 Å
O ×2 at 0.8598 0.5942 0.2249; neighbours 1 Sb at 1.98 Å, 1 Pr at 2.33 Å, 4 Ba at 2.80–3.27 Å
O ×2 at 0.4650 0.1881 0.4186; neighbours 1 Sb at 2.01 Å, 1 Pr at 2.25 Å, 4 Ba at 2.82–3.27 Å
O ×2 at 0.6807 0.8835 0.2954; neighbours 1 Sb at 2.01 Å, 1 Pr at 2.26 Å, 4 Ba at 2.82–3.25 Å
O ×2 at 0.3402 0.0920 0.2188; neighbours 1 Sn at 2.10 Å, 1 Pr at 2.18 Å, 4 Ba at 2.82–3.20 Å
O ×2 at 0.4762 0.7102 0.3779; neighbours 1 Sb at 1.97 Å, 1 Pr at 2.31 Å, 4 Ba at 2.81–3.25 Å
O ×2 at 0.1198 0.9166 0.3048; neighbours 1 Sn at 2.02 Å, 1 Pr at 2.27 Å, 4 Ba at 2.79–3.22 Å
O ×2 at 0.0621 0.7883 0.6196; neighbours 1 Sn at 2.04 Å, 1 Pr at 2.27 Å, 4 Ba at 2.76–3.21 Å
O ×2 at 0.2895 0.4736 0.4898; neighbours 1 Sb at 1.98 Å, 1 Pr at 2.32 Å, 4 Ba at 2.78–3.29 Å
O ×2 at 0.9181 0.6970 0.4261; neighbours 1 Sb at 1.97 Å, 1 Pr at 2.31 Å, 4 Ba at 2.79–3.28 Å
Volume 772.9 Å³ per formula unit, formation energy -3405 kcal/mol

---

CeSe2
Space group P2_1/c (No. 14), 12 atoms in the conventional cell
Cell: a = 4.304 Å, b = 9.515 Å, c = 7.500 Å, β = 99.19 °
Ce ×4 at 0.7496 0.1374 0.2777; neighbours 9 Se at 2.97–3.64 Å
Se ×4 at 0.3083 0.3383 0.0640; neighbours 5 Ce at 2.97–3.64 Å
Se ×4 at 0.1945 0.5483 0.6197; neighbours 1 Se at 2.43 Å, 4 Ce at 2.99–3.14 Å
Volume 75.8 Å³ per formula unit, formation energy -133 kcal/mol

---

TbRh2Si2
Space group I4/mmm (No. 139), 10 atoms in the conventional cell
Cell: a = 4.028 Å, c = 9.908 Å
Tb ×2 at 0.0000 0.0000 0.0000; neighbours 10 Si at 3.10–3.74 Å, 8 Rh at 3.19 Å, 4 Tb at 4.03 Å
Si ×4 at 0.0000 0.0000 0.6225; neighbours 4 Rh at 2.38 Å, 1 Si at 2.43 Å, 5 Tb at 3.10–3.74 Å
Rh ×4 at 0.5000 0.0000 0.7500; neighbours 4 Si at 2.38 Å, 4 Rh at 2.85 Å, 4 Tb at 3.19 Å
Volume 80.4 Å³ per formula unit, formation energy -131 kcal/mol

---

Co2Hg2H3S2O10
Space group P2_1/c (No. 14), 76 atoms in the conventional cell
Cell: a = 6.047 Å, b = 11.341 Å, c = 12.983 Å, β = 91.15 °
Co ×4 at 0.0073 0.1406 0.6321; neighbours 5 O at 2.02–2.12 Å, 1 H at 2.10 Å
Co ×4 at 0.9864 0.8630 0.1236; neighbours 1 H at 1.47 Å, 5 O at 1.96–2.14 Å
Hg ×4 at 0.2081 0.3935 0.7527; neighbours 5 O at 2.07–2.70 Å
Hg ×4 at 0.5110 0.1437 0.7560; neighbours 3 O at 2.01–2.74 Å
H ×4 at 0.7674 0.8391 0.4874; neighbours 1 Co at 2.10 Å
H ×4 at 0.1501 0.1639 0.9679; neighbours 1 Co at 1.47 Å
H ×4 at 0.2788 0.2064 0.5494
S ×4 at 0.7386 0.3930 0.5797; neighbours 4 O at 1.44–1.49 Å
S ×4 at 0.2491 0.6098 0.0845; neighbours 4 O at 1.45–1.49 Å
O ×4 at 0.7736 0.5070 0.6345; neighbours 1 S at 1.49 Å, 1 Co at 1.96 Å, 1 Hg at 2.74 Å
O ×4 at 0.2153 0.4991 0.1422; neighbours 1 S at 1.48 Å, 1 Co at 2.02 Å
O ×4 at 0.9138 0.3124 0.6198; neighbours 1 S at 1.49 Å, 1 Co at 2.03 Å, 1 Hg at 2.62 Å
O ×4 at 0.0698 0.6911 0.1168; neighbours 1 S at 1.49 Å, 1 Co at 2.02 Å, 1 Hg at 2.59 Å
O ×4 at 0.8182 0.0751 0.7522; neighbours 2 Hg at 2.02–2.07 Å, 2 Co at 2.09 Å
O ×4 at 0.7764 0.0858 0.5272; neighbours 1 S at 1.48 Å, 1 Co at 2.03 Å
O ×4 at 0.2309 0.9117 0.0323; neighbours 1 S at 1.48 Å, 1 Co at 1.99 Å
O ×4 at 0.2034 0.2106 0.7546; neighbours 2 Hg at 2.01–2.07 Å, 2 Co at 2.12–2.14 Å
O ×4 at 0.5206 0.3485 0.6014; neighbours 1 S at 1.44 Å
O ×4 at 0.4641 0.6588 0.1108; neighbours 1 S at 1.45 Å, 1 Hg at 2.70 Å
Volume 222.5 Å³ per formula unit, formation energy -437 kcal/mol

---

CH5O3P
Space group P2_1/c (No. 14), 80 atoms in the conventional cell
Cell: a = 14.662 Å, b = 5.501 Å, c = 10.149 Å, β = 109.17 °
P ×4 at 0.4070 0.1402 0.1059; neighbours 3 O at 1.50–1.56 Å, 1 C at 1.77 Å
P ×4 at 0.0943 0.6293 0.1952; neighbours 3 O at 1.50–1.56 Å, 1 C at 1.77 Å
H ×4 at 0.4446 0.9822 0.3135; neighbours 1 O at 1.00 Å
H ×4 at 0.4358 0.8331 0.9886; neighbours 1 O at 1.00 Å
H ×4 at 0.3009 0.3309 0.9096; neighbours 1 C at 1.09 Å
H ×4 at 0.2393 0.2339 0.0255; neighbours 1 C at 1.09 Å
H ×4 at 0.3133 0.4998 0.0631; neighbours 1 C at 1.09 Å
H ×4 at 0.0554 0.4766 0.3663; neighbours 1 O at 1.00 Å
H ×4 at 0.0616 0.3256 0.0490; neighbours 1 O at 1.00 Å
H ×4 at 0.1901 0.9835 0.2368; neighbours 1 C at 1.09 Å
H ×4 at 0.2628 0.7156 0.2767; neighbours 1 C at 1.09 Å
H ×4 at 0.2043 0.8052 0.0997; neighbours 1 C at 1.09 Å
C ×4 at 0.3046 0.3181 0.0183; neighbours 3 H at 1.09 Å, 1 P at 1.77 Å
C ×4 at 0.1986 0.7990 0.2040; neighbours 3 H at 1.09 Å, 1 P at 1.77 Å
O ×4 at 0.4030 0.1141 0.2567; neighbours 1 H at 1.00 Å, 1 P at 1.56 Å
O ×4 at 0.3907 0.8808 0.0399; neighbours 1 H at 1.00 Å, 1 P at 1.56 Å
O ×4 at 0.4991 0.2509 0.1002; neighbours 1 P at 1.50 Å
O ×4 at 0.0990 0.6042 0.3502; neighbours 1 H at 1.00 Å, 1 P at 1.56 Å
O ×4 at 0.1063 0.3672 0.1444; neighbours 1 H at 1.00 Å, 1 P at 1.56 Å
O ×4 at 0.0037 0.7476 0.1030; neighbours 1 P at 1.50 Å
Volume 96.6 Å³ per formula unit, formation energy -260 kcal/mol

---

LiVPO5
Space group P2_12_12_1 (No. 19), 32 atoms in the conventional cell
Cell: a = 6.192 Å, b = 7.762 Å, c = 8.191 Å
Li ×4 at 0.3830 0.6942 0.2795; neighbours 5 O at 1.94–2.33 Å
V ×4 at 0.8792 0.5689 0.0986; neighbours 5 O at 1.59–2.01 Å
P ×4 at 0.8839 0.7001 0.3945; neighbours 4 O at 1.52–1.55 Å
O ×4 at 0.8865 0.7010 0.9497; neighbours 1 V at 1.59 Å, 1 Li at 2.05 Å
O ×4 at 0.6948 0.6660 0.2752; neighbours 1 P at 1.55 Å, 1 Li at 1.94 Å, 1 V at 1.99 Å
O ×4 at 0.4098 0.6136 0.5529; neighbours 1 P at 1.52 Å, 1 V at 1.96 Å, 1 Li at 2.33 Å
O ×4 at 0.8547 0.5959 0.5521; neighbours 1 P at 1.53 Å, 1 V at 1.97 Å, 1 Li at 2.14 Å
O ×4 at 0.0723 0.6372 0.2855; neighbours 1 P at 1.55 Å, 1 Li at 1.97 Å, 1 V at 2.01 Å
Volume 98.4 Å³ per formula unit, formation energy -473 kcal/mol

---

BaCu2P2O8
Space group P-1 (No. 2), 52 atoms in the conventional cell
Cell: a = 9.198 Å, b = 9.267 Å, c = 10.478 Å, α = 106.98 °, β = 101.41 °, γ = 115.40 °
Ba ×2 at 0.7615 0.7579 0.0031; neighbours 10 O at 2.68–3.52 Å
Ba ×2 at 0.7283 0.7530 0.5250; neighbours 10 O at 2.70–3.43 Å
Cu ×2 at 0.0827 0.7557 0.2911; neighbours 4 O at 1.92–1.96 Å
Cu ×2 at 0.0315 0.6896 0.8006; neighbours 5 O at 1.92–2.16 Å
Cu ×2 at 0.3608 0.7044 0.6874; neighbours 5 O at 1.92–2.18 Å
Cu ×2 at 0.4863 0.8354 0.1940; neighbours 5 O at 1.89–2.11 Å
P ×2 at 0.2118 0.9464 0.1343; neighbours 4 O at 1.52–1.56 Å
P ×2 at 0.2886 0.5706 0.8678; neighbours 4 O at 1.52–1.57 Å
P ×2 at 0.1970 0.9201 0.6270; neighbours 4 O at 1.51–1.56 Å
P ×2 at 0.2924 0.5758 0.3569; neighbours 4 O at 1.50–1.56 Å
O ×2 at 0.2714 0.1075 0.7443; neighbours 1 P at 1.55 Å, 1 Cu at 1.97 Å, 2 Ba at 2.71–3.43 Å
O ×2 at 0.6415 0.8630 0.8046; neighbours 1 P at 1.52 Å, 1 Cu at 2.18 Å, 2 Ba at 2.77–3.18 Å
O ×2 at 0.8732 0.4113 0.6606; neighbours 1 P at 1.56 Å, 2 Cu at 1.93–2.16 Å
O ×2 at 0.2670 0.8151 0.1448; neighbours 1 P at 1.53 Å, 1 Cu at 1.89 Å
O ×2 at 0.7449 0.2872 0.1604; neighbours 1 P at 1.57 Å, 2 Cu at 1.92–2.02 Å
O ×2 at 0.6422 0.1016 0.3415; neighbours 1 P at 1.56 Å, 2 Cu at 1.92–2.10 Å
O ×2 at 0.9094 0.0670 0.7786; neighbours 1 P at 1.56 Å, 1 Cu at 1.96 Å, 2 Ba at 2.81 Å
O ×2 at 0.8995 0.1080 0.0221; neighbours 1 P at 1.55 Å, 1 Cu at 1.96 Å, 2 Ba at 2.86–2.92 Å
O ×2 at 0.7873 0.6188 0.7514; neighbours 1 P at 1.56 Å, 1 Cu at 1.95 Å, 2 Ba at 2.68–3.04 Å
O ×2 at 0.0402 0.7790 0.6344; neighbours 1 P at 1.51 Å, 1 Cu at 2.14 Å, 1 Ba at 2.75 Å
O ×2 at 0.8474 0.0721 0.5189; neighbours 1 P at 1.53 Å, 1 Cu at 1.92 Å, 1 Ba at 2.70 Å
O ×2 at 0.6279 0.4125 0.4934; neighbours 1 P at 1.54 Å, 1 Cu at 1.94 Å, 2 Ba at 2.77–2.90 Å
O ×2 at 0.5650 0.2930 0.6698; neighbours 1 P at 1.50 Å, 1 Cu at 2.11 Å, 1 Ba at 2.82 Å
O ×2 at 0.3394 0.5069 0.7399; neighbours 1 P at 1.54 Å, 1 Cu at 2.00 Å, 2 Ba at 2.83–3.52 Å
O ×2 at 0.8691 0.5741 0.1269; neighbours 1 P at 1.52 Å, 1 Cu at 1.95 Å, 1 Ba at 2.79 Å
O ×2 at 0.5596 0.3461 0.9907; neighbours 1 P at 1.53 Å, 1 Cu at 1.98 Å, 2 Ba at 2.71–3.40 Å
Volume 178.9 Å³ per formula unit, formation energy -690 kcal/mol

---

Ba3Te4O11
Space group P-1 (No. 2), 36 atoms in the conventional cell
Cell: a = 7.863 Å, b = 9.413 Å, c = 9.965 Å, α = 97.83 °, β = 110.70 °, γ = 103.25 °
Ba ×2 at 0.3082 0.0127 0.1113; neighbours 10 O at 2.64–3.59 Å
Ba ×2 at 0.1418 0.4078 0.1771; neighbours 8 O at 2.62–3.21 Å
Ba ×2 at 0.7168 0.4565 0.3725; neighbours 9 O at 2.64–3.53 Å
Te ×2 at 0.4374 0.1900 0.5389; neighbours 3 O at 1.83–1.96 Å
Te ×2 at 0.9500 0.2387 0.7169; neighbours 4 O at 1.85–2.23 Å
Te ×2 at 0.4723 0.3095 0.9425; neighbours 3 O at 1.85–1.88 Å
Te ×2 at 0.0822 0.8789 0.7026; neighbours 3 O at 1.86–1.88 Å
O ×2 at 0.8588 0.7202 0.5858; neighbours 1 Te at 1.88 Å, 2 Ba at 2.75–2.80 Å
O ×2 at 0.2165 0.7645 0.8107; neighbours 1 Te at 1.86 Å, 4 Ba at 2.84–3.59 Å
O ×2 at 0.9958 0.9462 0.8439; neighbours 1 Te at 1.86 Å, 3 Ba at 2.68–3.21 Å
O ×2 at 0.5984 0.6843 0.8987; neighbours 1 Te at 1.85 Å, 3 Ba at 2.69–2.83 Å
O ×2 at 0.5970 0.8971 0.1253; neighbours 1 Te at 1.85 Å, 2 Ba at 2.70–2.89 Å
O ×2 at 0.7372 0.6442 0.1868; neighbours 2 Te at 1.88–2.23 Å, 1 Ba at 2.75 Å
O ×2 at 0.0676 0.6017 0.3712; neighbours 1 Te at 1.85 Å, 3 Ba at 2.73–2.79 Å
O ×2 at 0.4781 0.2076 0.3709; neighbours 1 Te at 1.83 Å, 2 Ba at 2.64 Å
O ×2 at 0.5369 0.3892 0.6434; neighbours 1 Te at 1.85 Å, 3 Ba at 2.63–3.53 Å
O ×2 at 0.6639 0.1292 0.6359; neighbours 2 Te at 1.96–2.05 Å, 1 Ba at 2.97 Å
O ×2 at 0.9359 0.3166 0.8920; neighbours 1 Te at 1.85 Å, 3 Ba at 2.62–3.24 Å
Volume 326.1 Å³ per formula unit, formation energy -844 kcal/mol